Polymorphs of BiSeClO3 (computed, from a machine-learned potential, ±0.9 kcal/mol)

1) Pnma, 107.8 Å³ per formula unit, energy above the lowest 0.5 kcal/mol
   Bi: 5 O at 2.21–2.67 Å, 3 Cl at 2.94–3.10 Å
   Se: 3 O at 1.69–1.71 Å
   Cl: 3 Bi at 2.94–3.10 Å
   O: 1 Se at 1.69 Å, 1 Bi at 2.21 Å
   O: 1 Se at 1.71 Å, 2 Bi at 2.24–2.67 Å

2) P2_12_12_1, 107.7 Å³ per formula unit, energy above the lowest 0.0 kcal/mol
   Bi: 5 O at 2.16–2.68 Å, 2 Cl at 2.69–3.01 Å
   Se: 3 O at 1.70–1.72 Å
   Cl: 2 Bi at 2.69–3.01 Å
   O: 1 Se at 1.70 Å, 2 Bi at 2.42–2.48 Å
   O: 1 Se at 1.72 Å, 2 Bi at 2.30–2.68 Å
   O: 1 Se at 1.70 Å, 1 Bi at 2.16 Å

Crystal structures (±0.7 kcal/mol per atom)

BiSe2
Space group C2/m (No. 12), 24 atoms in the conventional cell
Cell: a = 16.660 Å, b = 4.134 Å, c = 11.946 Å, β = 127.68 °
Bi ×4 at 0.1984 0.5000 0.5938
Bi ×4 at 0.3899 0.0000 0.1065
Se ×4 at 0.5348 0.5000 0.4381
Se ×4 at 0.4144 0.5000 0.9546
Se ×4 at 0.6538 0.0000 0.3340
Se ×4 at 0.2102 0.0000 0.8424
Volume 81.4 Å³ per formula unit, formation energy -17 kcal/mol

---

Bi2Se3
Space group P2_1/c (No. 14), 40 atoms in the conventional cell
Cell: a = 12.600 Å, b = 11.149 Å, c = 8.516 Å, β = 107.18 °
Bi ×4 at 0.9548 0.7705 0.7854
Bi ×4 at 0.4986 0.3266 0.1312
Bi ×4 at 0.7678 0.9834 0.0072
Bi ×4 at 0.7743 0.0706 0.4533
Se ×4 at 0.6388 0.2650 0.4572
Se ×4 at 0.9539 0.5276 0.7960
Se ×4 at 0.2174 0.2611 0.0173
Se ×4 at 0.6218 0.9688 0.6642
Se ×4 at 0.6141 0.5090 0.6768
Se ×4 at 0.8722 0.2731 0.3512
Volume 142.9 Å³ per formula unit, formation energy -26 kcal/mol

---

Bi8Se9
Space group R-3m (No. 166), 51 atoms in the conventional cell
Cell: a = 4.177 Å, c = 97.008 Å
Bi ×6 at 0.0000 0.0000 0.8240
Bi ×6 at 0.0000 0.0000 0.8843
Bi ×6 at 0.6667 0.3333 0.9805
Bi ×6 at 0.6667 0.3333 0.9232
Se ×3 at 0.3333 0.6667 0.6667
Se ×6 at 0.0000 0.0000 0.9390
Se ×6 at 0.0000 0.0000 0.7634
Se ×6 at 0.0000 0.0000 0.7022
Se ×6 at 0.6667 0.3333 0.8679
Volume 488.6 Å³ per formula unit, formation energy -109 kcal/mol

---

Bi2Se3
Space group R-3m (No. 166), 15 atoms in the conventional cell
Cell: a = 4.127 Å, c = 28.552 Å
Bi ×6 at 0.6667 0.3333 0.7339
Se ×3 at 0.0000 0.0000 0.0000
Se ×6 at 0.3333 0.6667 0.8777
Volume 140.4 Å³ per formula unit, formation energy -35 kcal/mol